Relaxed crystal structure (calculated, from a machine-learned potential, ±3 kJ/mol per atom)

Gd4Si3S12
Space group P2_1/c (No. 14), 76 atoms in the conventional cell
Cell: a = 9.851 Å, b = 10.946 Å, c = 17.150 Å, β = 111.28 °
Gd ×4 at 0.5138 0.5171 0.6253; neighbours 8 S at 2.78–3.09 Å
Gd ×4 at 0.1829 0.8478 0.5594; neighbours 8 S at 2.81–2.97 Å
Gd ×4 at 0.5991 0.1233 0.6308; neighbours 8 S at 2.78–3.26 Å
Gd ×4 at 0.9666 0.7405 0.7892; neighbours 7 S at 2.71–3.24 Å
Si ×4 at 0.8957 0.9456 0.6168; neighbours 4 S at 2.08–2.15 Å
Si ×4 at 0.2398 0.6158 0.4394; neighbours 4 S at 2.06–2.14 Å
Si ×4 at 0.5246 0.7854 0.7336; neighbours 4 S at 2.09–2.15 Å
S ×4 at 0.6831 0.7264 0.6872; neighbours 1 Si at 2.10 Å, 2 Gd at 2.71–2.81 Å
S ×4 at 0.7631 0.3469 0.6834; neighbours 1 Si at 2.14 Å, 3 Gd at 2.79–2.95 Å
S ×4 at 0.3861 0.2867 0.6354; neighbours 1 Si at 2.09 Å, 2 Gd at 2.78–2.85 Å
S ×4 at 0.3405 0.6649 0.6884; neighbours 1 Si at 2.15 Å, 3 Gd at 2.84–2.97 Å
S ×4 at 0.4014 0.7388 0.5139; neighbours 1 Si at 2.12 Å, 3 Gd at 2.81–3.04 Å
S ×4 at 0.0379 0.6511 0.4469; neighbours 1 Si at 2.08 Å, 2 Gd at 2.80–2.90 Å
S ×4 at 0.0505 0.0639 0.5936; neighbours 1 Si at 2.15 Å, 3 Gd at 2.84–2.95 Å
S ×4 at 0.8804 0.0198 0.7283; neighbours 1 Si at 2.13 Å, 3 Gd at 2.90–3.24 Å
S ×4 at 0.3111 0.0266 0.4779; neighbours 1 Si at 2.12 Å, 3 Gd at 2.85–3.26 Å
S ×4 at 0.9750 0.7678 0.6262; neighbours 1 Si at 2.08 Å, 2 Gd at 2.82–2.84 Å
S ×4 at 0.3148 0.4402 0.4721; neighbours 1 Si at 2.06 Å, 2 Gd at 2.78–2.81 Å
S ×4 at 0.4298 0.9588 0.6891; neighbours 1 Si at 2.13 Å, 3 Gd at 2.87–3.09 Å
Volume 430.8 Å³ per formula unit, formation energy −3017 kJ/mol